# Relaxed crystal structures (computed, ±0.05 eV per atom)

Mg2Ni3Si
Space group R-3m (No. 166), 18 atoms in the conventional cell
Cell: a = 4.982 Å, c = 11.009 Å
Mg ×6 at 0.3333 0.6667 0.7922
Si ×3 at 0.3333 0.6667 0.1667
Ni ×9 at 0.5000 0.0000 0.0000
Volume 78.9 Å³ per formula unit, formation energy -2.59 eV per formula unit

Hf2CoCu
Space group Fm-3m (No. 225), 16 atoms in the conventional cell
Cell: a = 6.370 Å
Hf ×8 at 0.7500 0.7500 0.2500
Co ×4 at 0.0000 0.0000 0.5000
Cu ×4 at 0.5000 0.0000 0.5000
Volume 64.6 Å³ per formula unit, formation energy -1.03 eV per formula unit

ZnTi2SnO6
Space group P4_2/nmc (No. 137), 40 atoms in the conventional cell, origin choice 2
Cell: a = 7.530 Å, c = 7.627 Å
Ti ×8 at 0.0000 0.0000 0.0000
Zn ×2 at 0.2500 0.7500 0.7500
Zn ×2 at 0.2500 0.7500 0.2500
Sn ×4 at 0.2500 0.2500 0.7637
O ×8 at 0.2500 0.4518 0.5375
O ×8 at 0.5493 0.2500 0.4328
O ×8 at 0.9443 0.4443 0.7500
Volume 108.1 Å³ per formula unit, formation energy -25.02 eV per formula unit

# Relaxed crystal structures (±1.2 kcal/mol per atom)

### V4O9
Space group P-4 (No. 81), 26 atoms in the conventional cell
Cell: a = 8.459 Å, c = 4.323 Å
V ×4; neighbours 5 O at 1.58–2.07 Å
V ×4; neighbours 5 O at 1.59–2.03 Å
O ×1; neighbours 4 V at 2.07 Å
O ×1; neighbours 4 V at 2.03 Å
O ×4; neighbours 1 V at 1.58 Å
O ×4; neighbours 1 V at 1.59 Å
O ×4; neighbours 3 V at 1.83–1.97 Å
O ×4; neighbours 3 V at 1.80–2.00 Å
Volume 154.7 Å³ per formula unit, formation energy −712 kcal/mol

### Na2Cu2H6Si5O16
Space group Pc (No. 7), 62 atoms in the conventional cell
Cell: a = 11.145 Å, b = 5.195 Å, c = 15.421 Å, β = 131.12 °
Na ×2; neighbours 6 O at 2.26–2.56 Å
Na ×2; neighbours 5 O at 2.22–2.40 Å
Cu ×2; neighbours 4 O at 1.93–1.97 Å
Cu ×2; neighbours 5 O at 1.94–2.38 Å
Si ×2; neighbours 4 O at 1.58–1.65 Å
Si ×2; neighbours 4 O at 1.58–1.65 Å
Si ×2; neighbours 4 O at 1.59–1.68 Å
Si ×2; neighbours 4 O at 1.60–1.63 Å
Si ×2; neighbours 4 O at 1.60–1.63 Å
H ×2; neighbours 1 O at 0.97 Å
H ×2; neighbours 1 O at 0.97 Å
H ×2; neighbours 1 O at 0.97 Å
H ×2; neighbours 1 O at 0.96 Å
H ×2; neighbours 1 O at 0.97 Å
H ×2; neighbours 1 O at 0.97 Å
O ×2; neighbours 2 Si at 1.63 Å
O ×2; neighbours 2 Si at 1.63 Å
O ×2; neighbours 1 Si at 1.59 Å, 1 Cu at 1.93 Å, 1 Na at 2.26 Å
O ×2; neighbours 1 Si at 1.59 Å, 1 Cu at 1.94 Å, 1 Na at 2.22 Å
O ×2; neighbours 2 H at 0.97 Å, 1 Na at 2.30 Å
O ×2; neighbours 2 H at 0.96 Å, 1 Na at 2.28 Å
O ×2; neighbours 2 Si at 1.62–1.68 Å, 1 Na at 2.42 Å
O ×2; neighbours 2 Si at 1.63–1.68 Å, 1 Na at 2.37 Å
O ×2; neighbours 2 Si at 1.63–1.65 Å
O ×2; neighbours 2 Si at 1.63–1.65 Å
O ×2; neighbours 2 Si at 1.61 Å
O ×2; neighbours 1 Si at 1.58 Å, 2 Cu at 1.95–2.38 Å, 1 Na at 2.31 Å
O ×2; neighbours 1 Si at 1.58 Å, 1 Cu at 1.94 Å, 1 Na at 2.29 Å
O ×2; neighbours 1 Si at 1.60 Å, 2 Cu at 1.96 Å, 1 Na at 2.40 Å
O ×2; neighbours 1 Si at 1.60 Å, 2 Cu at 1.96 Å, 1 Na at 2.56 Å
O ×2; neighbours 2 H at 0.97 Å, 1 Na at 2.40 Å
Volume 336.4 Å³ per formula unit, formation energy −1565 kcal/mol